## Lowest-energy products of mixtures of solids, 0 K (calculated, from a machine-learned potential)

2 HoI3 + 3 Nd -> 2 Ho + 3 NdI2   -36 ± 5 kcal/mol
LiI + Pm: no products of lower energy found
EuF3 + TaF5: no products of lower energy found
SrI2 + Hg: no products of lower energy found
3 IrS2 + 4 Ce -> 3 Ir + 2 Ce2S3   -473 ± 10 kcal/mol
KBr + Tb: no products of lower energy found
3 PdO + 2 Pr -> 3 Pd + Pr2O3   -349 ± 4 kcal/mol
3 PdF2 + 2 Eu -> 3 Pd + 2 EuF3   -511 ± 5 kcal/mol


ZnF2 + CF4: no products of lower energy found

PtTe2 + Ir: no products of lower energy found

SnS + H2S: no products of lower energy found

PCl3 + TaCl5: no products of lower energy found

BeSe + As2Se3: no products of lower energy found

TmN + Sc -> Tm + ScN
Formation energies (eV): TmN -3.93; Sc 0.00; Tm 0.00; ScN -4.27.
ΔE = 1×(0.00) + 1×(-4.27) − 1×(-3.93) − 1×(0.00) = -0.34 ± 0.3 eV